# Crystal structures (computed, machine-learned potential, ±5 kJ/mol per atom)

Mn2GeO4
Space group Pnma (No. 62), 28 atoms in the conventional cell
Cell: a = 10.672 Å, b = 6.271 Å, c = 5.042 Å
Mn ×4 at 0.5000 0.5000 0.5000; neighbours 6 O at 2.17–2.25 Å
Mn ×4 at 0.7790 0.2500 0.4899; neighbours 6 O at 2.13–2.33 Å
Ge ×4 at 0.0969 0.2500 0.5653; neighbours 4 O at 1.73–1.78 Å
O ×4 at 0.4465 0.2500 0.7810; neighbours 1 Ge at 1.78 Å, 3 Mn at 2.13–2.19 Å
O ×4 at 0.0939 0.2500 0.2215; neighbours 1 Ge at 1.73 Å, 3 Mn at 2.17–2.25 Å
O ×8 at 0.3349 0.9706 0.2260; neighbours 1 Ge at 1.76 Å, 3 Mn at 2.15–2.33 Å
Volume 84.4 Å³ per formula unit, formation energy -1420 kJ/mol

YH3
Space group P-3c1 (No. 165), 24 atoms in the conventional cell
Cell: a = 6.286 Å, c = 6.549 Å
Y ×6 at 0.6625 0.6625 0.2500; neighbours 11 H at 2.12–2.50 Å
H ×4 at 0.3333 0.6667 0.1839; neighbours 3 Y at 2.13 Å
H ×2 at 0.0000 0.0000 0.2500; neighbours 3 Y at 2.12 Å
H ×12 at 0.3528 0.0317 0.5913; neighbours 4 Y at 2.23–2.50 Å
Volume 37.3 Å³ per formula unit, formation energy -267 kJ/mol


# Crystal structures (±0.05 eV/atom)

### Li4NiCr3O8
Space group C2/m (No. 12), 32 atoms in the conventional cell
Cell: a = 10.055 Å, b = 5.720 Å, c = 5.778 Å, β = 124.72 °
Li ×2; neighbours 6 O at 2.03–2.15 Å
Li ×4; neighbours 6 O at 2.09–2.15 Å
Li ×2; neighbours 6 O at 2.09–2.15 Å
Cr ×2; neighbours 6 O at 1.98 Å
Cr ×4; neighbours 6 O at 1.97–1.99 Å
Ni ×2; neighbours 6 O at 1.92–2.10 Å
O ×4; neighbours 3 Cr at 1.98 Å, 3 Li at 2.09–2.15 Å
O ×8; neighbours 1 Ni at 1.92 Å, 2 Cr at 1.98 Å, 3 Li at 2.09–2.15 Å
O ×4; neighbours 2 Cr at 1.97 Å, 3 Li at 2.03–2.10 Å, 1 Ni at 2.10 Å
Volume 136.6 Å³ per formula unit, formation energy -2.197 eV/atom

### LiCrPO4
Space group P1 (No. 1), 42 atoms in the conventional cell
Cell: a = 8.216 Å, b = 8.274 Å, c = 8.457 Å, α = 108.58 °, β = 103.74 °, γ = 107.63 °
Li ×1; neighbours 4 O at 1.83–2.00 Å
Li ×1; neighbours 4 O at 1.87–2.03 Å
Li ×1; neighbours 4 O at 1.91–2.08 Å
Li ×1; neighbours 4 O at 1.78–1.97 Å
Li ×1; neighbours 4 O at 1.88–2.10 Å
Li ×1; neighbours 4 O at 1.82–1.98 Å
Cr ×1; neighbours 5 O at 1.97–2.31 Å
Cr ×1; neighbours 5 O at 2.04–2.32 Å
Cr ×1; neighbours 4 O at 1.95–2.14 Å
Cr ×1; neighbours 5 O at 1.98–2.42 Å
Cr ×1; neighbours 5 O at 2.03–2.40 Å
Cr ×1; neighbours 5 O at 2.00–2.32 Å
P ×1; neighbours 4 O at 1.53 Å
P ×1; neighbours 4 O at 1.51–1.56 Å
P ×1; neighbours 4 O at 1.52–1.56 Å
P ×1; neighbours 4 O at 1.53–1.57 Å
P ×1; neighbours 4 O at 1.51–1.57 Å
P ×1; neighbours 4 O at 1.53–1.57 Å
O ×1; neighbours 1 P at 1.53 Å, 1 Li at 2.00 Å, 1 Cr at 2.03 Å
O ×1; neighbours 1 P at 1.54 Å, 1 Li at 1.91 Å, 1 Cr at 2.04 Å
O ×1; neighbours 1 P at 1.54 Å, 1 Li at 1.88 Å, 1 Cr at 2.01 Å
O ×1; neighbours 1 P at 1.54 Å, 1 Cr at 1.95 Å, 1 Li at 2.00 Å
O ×1; neighbours 1 P at 1.57 Å, 2 Cr at 2.06–2.31 Å, 1 Li at 2.08 Å
O ×1; neighbours 1 P at 1.54 Å, 1 Li at 1.95 Å, 1 Cr at 1.97 Å
O ×1; neighbours 1 P at 1.55 Å, 1 Li at 1.82 Å, 1 Cr at 2.04 Å
O ×1; neighbours 1 P at 1.56 Å, 1 Li at 1.98 Å, 2 Cr at 2.25–2.32 Å
O ×1; neighbours 1 P at 1.51 Å, 1 Li at 1.91 Å, 1 Cr at 2.19 Å
O ×1; neighbours 1 P at 1.52 Å, 1 Li at 1.93 Å, 1 Cr at 2.14 Å
O ×1; neighbours 1 P at 1.56 Å, 1 Li at 2.05 Å, 2 Cr at 2.26–2.40 Å
O ×1; neighbours 1 P at 1.54 Å, 1 Li at 1.91 Å, 1 Cr at 2.10 Å
O ×1; neighbours 1 P at 1.54 Å, 1 Li at 1.78 Å, 1 Cr at 2.00 Å
O ×1; neighbours 1 P at 1.53 Å, 1 Cr at 1.98 Å, 1 Li at 2.03 Å
O ×1; neighbours 1 P at 1.54 Å, 1 Li at 1.97 Å, 1 Cr at 2.03 Å
O ×1; neighbours 1 P at 1.57 Å, 2 Cr at 2.07–2.32 Å, 1 Li at 2.10 Å
O ×1; neighbours 1 P at 1.54 Å, 1 Li at 1.83 Å, 1 Cr at 2.03 Å
O ×1; neighbours 1 P at 1.53 Å, 1 Li at 1.89 Å, 1 Cr at 2.03 Å
O ×1; neighbours 1 P at 1.51 Å, 1 Li at 1.97 Å, 1 Cr at 2.24 Å
O ×1; neighbours 1 P at 1.57 Å, 1 Li at 1.97 Å, 2 Cr at 2.20–2.42 Å
O ×1; neighbours 1 P at 1.53 Å, 1 Li at 1.90 Å, 1 Cr at 2.03 Å
O ×1; neighbours 1 P at 1.53 Å, 1 Li at 1.98 Å, 1 Cr at 2.02 Å
O ×1; neighbours 1 P at 1.53 Å, 1 Li at 1.92 Å, 1 Cr at 2.00 Å
O ×1; neighbours 1 P at 1.53 Å, 1 Li at 1.87 Å, 1 Cr at 2.09 Å
Volume 80.4 Å³ per formula unit, formation energy -2.386 eV/atom

### TmCuTe2
Space group P-3m1 (No. 164), 4 atoms in the conventional cell
Cell: a = 4.191 Å, c = 6.629 Å
Tm ×1; neighbours 6 Te at 3.01 Å, 2 Cu at 3.31 Å, 6 Tm at 4.19 Å
Cu ×1; neighbours 6 Te at 2.86 Å, 2 Tm at 3.31 Å
Te ×2; neighbours 3 Cu at 2.86 Å, 3 Tm at 3.01 Å
Volume 100.8 Å³ per formula unit, formation energy -1.015 eV/atom
Same arrangement of atoms: TiCrAs2, TbCuTe2, LuCuTe2, TmAgTe2

### CaN6
Space group Fddd (No. 70), 56 atoms in the conventional cell
Cell: a = 5.902 Å, b = 10.991 Å, c = 11.220 Å
Ca ×8; neighbours 8 N at 2.52–2.59 Å
N ×32; neighbours 1 N at 1.17 Å, 2 Ca at 2.52–2.59 Å
N ×16; neighbours 2 N at 1.17 Å
Volume 91.0 Å³ per formula unit, formation energy -0.014 eV/atom

### MgFe2W2Cl2O8
Space group C2/m (No. 12), 30 atoms in the conventional cell
Cell: a = 9.920 Å, b = 9.857 Å, c = 5.071 Å, β = 91.30 °
Mg ×2; neighbours 4 O at 2.05 Å, 2 Cl at 2.50 Å
Fe ×4; neighbours 4 O at 2.00–2.15 Å, 2 Cl at 2.53–2.56 Å
W ×4; neighbours 4 O at 1.75–1.80 Å
Cl ×4; neighbours 1 Mg at 2.50 Å, 2 Fe at 2.53–2.56 Å
O ×8; neighbours 1 W at 1.80 Å, 1 Mg at 2.05 Å, 1 Fe at 2.15 Å
O ×8; neighbours 1 W at 1.75 Å, 1 Fe at 2.00 Å
Volume 247.8 Å³ per formula unit, formation energy -2.038 eV/atom

### CuH22C8N10O
Space group C2/c (No. 15), 336 atoms in the conventional cell
Cell: a = 30.233 Å, b = 6.947 Å, c = 13.579 Å, β = 109.53 °
Cu ×4; neighbours 4 N at 1.93–1.96 Å
Cu ×4; neighbours 4 N at 1.93 Å
H ×8; neighbours 1 N at 1.02 Å
H ×8; neighbours 1 N at 1.01 Å
H ×8; neighbours 1 N at 1.02 Å
H ×8; neighbours 1 N at 1.01 Å
H ×8; neighbours 1 N at 1.01 Å
H ×8; neighbours 1 N at 1.01 Å
H ×8; neighbours 1 N at 1.01 Å
H ×8; neighbours 1 N at 1.01 Å
H ×8; neighbours 1 O at 0.99 Å
H ×8; neighbours 1 O at 0.98 Å
H ×8; neighbours 1 C at 1.09 Å
H ×8; neighbours 1 C at 1.09 Å
H ×8; neighbours 1 C at 1.09 Å
H ×8; neighbours 1 C at 1.09 Å
H ×8; neighbours 1 C at 1.09 Å
H ×8; neighbours 1 C at 1.10 Å
H ×8; neighbours 1 C at 1.08 Å
H ×8; neighbours 1 C at 1.09 Å
H ×8; neighbours 1 C at 1.09 Å
H ×8; neighbours 1 C at 1.09 Å
H ×8; neighbours 1 C at 1.09 Å
H ×8; neighbours 1 C at 1.10 Å
C ×8; neighbours 3 N at 1.32–1.38 Å
C ×8; neighbours 3 N at 1.32–1.37 Å
C ×8; neighbours 3 H at 1.09 Å, 1 N at 1.46 Å
C ×8; neighbours 3 H at 1.09 Å, 1 N at 1.45 Å
C ×8; neighbours 3 N at 1.32–1.37 Å
C ×8; neighbours 3 N at 1.32–1.36 Å
C ×8; neighbours 3 H at 1.08 Å, 1 N at 1.45 Å
C ×8; neighbours 3 H at 1.09 Å, 1 N at 1.45 Å
N ×8; neighbours 1 H at 1.02 Å, 1 C at 1.32 Å, 1 Cu at 1.93 Å
N ×8; neighbours 2 H at 1.01 Å, 1 C at 1.38 Å
N ×8; neighbours 2 C at 1.34–1.37 Å
N ×8; neighbours 1 H at 1.01 Å, 1 C at 1.32 Å, 1 Cu at 1.96 Å
N ×8; neighbours 3 C at 1.36–1.46 Å
N ×8; neighbours 1 H at 1.01 Å, 1 C at 1.32 Å, 1 Cu at 1.93 Å
N ×8; neighbours 2 H at 1.01 Å, 1 C at 1.37 Å
N ×8; neighbours 2 C at 1.35 Å
N ×8; neighbours 1 H at 1.01 Å, 1 C at 1.32 Å, 1 Cu at 1.94 Å
N ×8; neighbours 3 C at 1.36–1.45 Å
O ×8; neighbours 2 H at 0.98 Å
Volume 336.0 Å³ per formula unit, formation energy -0.161 eV/atom

### Er8Rh5C12
Space group C2/m (No. 12), 50 atoms in the conventional cell
Cell: a = 27.691 Å, b = 3.463 Å, c = 7.255 Å, β = 94.64 °
Er ×4; neighbours 9 C at 2.30–2.84 Å, 2 Rh at 3.04 Å, 10 Er at 3.46–4.62 Å
Er ×4; neighbours 6 C at 2.59–3.25 Å, 6 Rh at 2.81–2.99 Å, 8 Er at 3.46–4.72 Å
Er ×4; neighbours 9 C at 2.38–2.78 Å, 2 Rh at 3.07 Å, 10 Er at 3.46–4.72 Å
Er ×4; neighbours 6 C at 2.55–2.60 Å, 6 Rh at 2.84–3.31 Å, 7 Er at 3.46–3.93 Å
Rh ×4; neighbours 2 C at 2.00 Å, 3 Rh at 2.69–3.46 Å, 6 Er at 2.81–3.07 Å
Rh ×4; neighbours 2 C at 2.07–2.35 Å, 4 Rh at 2.69–3.46 Å, 6 Er at 2.84–3.07 Å
Rh ×2; neighbours 2 C at 1.95 Å, 8 Er at 2.99–3.31 Å, 4 Rh at 3.25–3.46 Å
C ×4; neighbours 1 C at 1.29 Å, 1 Rh at 1.95 Å, 4 Er at 2.55–2.59 Å
C ×4; neighbours 1 C at 1.33 Å, 5 Er at 2.30–2.56 Å
C ×4; neighbours 1 C at 1.36 Å, 5 Er at 2.38–2.54 Å
C ×4; neighbours 1 C at 1.36 Å, 1 Rh at 2.35 Å, 6 Er at 2.60–2.84 Å
C ×4; neighbours 1 C at 1.29 Å, 1 Rh at 2.00 Å, 6 Er at 2.55–3.25 Å
C ×4; neighbours 1 C at 1.33 Å, 2 Rh at 2.01–2.07 Å, 4 Er at 2.67–2.68 Å
Volume 346.7 Å³ per formula unit, formation energy -0.478 eV/atom

### EuZn5
Space group P6/mmm (No. 191), 6 atoms in the conventional cell
Cell: a = 5.440 Å, c = 4.263 Å
Eu ×1; neighbours 18 Zn at 3.14–3.46 Å, 2 Eu at 4.26 Å
Zn ×3; neighbours 8 Zn at 2.65–2.72 Å, 4 Eu at 3.46 Å
Zn ×2; neighbours 6 Zn at 2.65 Å, 3 Eu at 3.14 Å
Volume 109.3 Å³ per formula unit, formation energy -0.234 eV/atom
Same arrangement of atoms: Be5Hf, LaZn5, SrZn5, Be5Zr